## Lowest-energy products of mixtures of solids, 0 K (computed)

BaBr2 + Cu: no products of lower energy found

In2O3 + B2O3 → 2 InBO3
Formation energies (kcal/mol): In2O3 -222.0; B2O3 -309.5; InBO3 -275.8.
ΔE = 2×(-275.8) − 1×(-222.0) − 1×(-309.5) ≈ -20 ± 4 kcal/mol

Pm2S3 + 2 Sm → Pm + PmS + 2 SmS
Formation energies (kcal/mol): Pm2S3 -272; Sm 0; Pm 0; PmS -110; SmS -111.
ΔE = 1×(0) + 1×(-110) + 2×(-111) − 1×(-272) − 2×(0) = -60 ± 6 kcal/mol

3 K2O + 2 Nd → 6 K + Nd2O3
Formation energies (kcal/mol): K2O -83.7; Nd 0.0; K 0.0; Nd2O3 -431.8.
ΔE = 6×(0.0) + 1×(-431.8) − 3×(-83.7) − 2×(0.0) ≈ -181 ± 5 kcal/mol

CdCl2 + LiCl: no products of lower energy found

2 CoO + Hf → 2 Co + HfO2
Formation energies (kcal/mol): CoO -55.6; Hf 0.0; Co 0.0; HfO2 -268.2.
ΔE = 2×(0.0) + 1×(-268.2) − 2×(-55.6) − 1×(0.0) ≈ -157 ± 2 kcal/mol

Gd2Te3 + 2 Pr → Gd + GdTe + 2 PrTe
Formation energies (kcal/mol): Gd2Te3 -189.0; Pr 0.0; Gd 0.0; GdTe -72.5; PrTe -78.3.
ΔE = 1×(0.0) + 1×(-72.5) + 2×(-78.3) − 1×(-189.0) − 2×(0.0) ≈ -40 ± 6 kcal/mol

ZrS2 + OsS2: no products of lower energy found

SnS + Dy2S3: no products of lower energy found

5 IrF3 + 3 Nb → 5 Ir + 3 NbF5
Formation energies (kcal/mol): IrF3 -130.0; Nb 0.0; Ir 0.0; NbF5 -437.4.
ΔE = 5×(0.0) + 3×(-437.4) − 5×(-130.0) − 3×(0.0) ≈ -662 ± 10 kcal/mol

BaBr2 + TlBr3: no products of lower energy found
Lu2S3 + Yb2S3: no products of lower energy found
3 MoTe2 + 4 Ho = 3 Mo + 2 Ho2Te3   −13.40 ± 0.5 eV
5 Sm2Te3 + 10 Y = 10 SmTe + Y8Te3 + 2 YTe   −11.64 ± 1.3 eV
5 TcF4 + 4 Ta = 5 Tc + 4 TaF5   −28.90 ± 0.6 eV
PdSe + HfSe2: no products of lower energy found

## Crystal structures (±0.03 eV per atom)

### Ba2CuBrO2
Space group R-3m (No. 166), 18 atoms in the conventional cell
Cell: a = 4.268 Å, c = 29.177 Å
Ba ×6 at 0.3333 0.6667 0.4142; neighbours 3 O at 2.56 Å, 3 Br at 3.41 Å
Cu ×3 at 0.0000 0.0000 0.5000; neighbours 2 O at 1.80 Å
Br ×3 at 0.6667 0.3333 0.3333; neighbours 6 Ba at 3.41 Å
O ×6 at 0.0000 0.0000 0.4382; neighbours 1 Cu at 1.80 Å, 3 Ba at 2.56 Å
Volume 153.4 Å³ per formula unit, formation energy -14.04 eV per formula unit
Same arrangement of atoms: Ba2CuClO2, Sr2CuBrO2

### Ba4Cu3BrO6
Space group Im-3m (No. 229), 28 atoms in the conventional cell
Cell: a = 7.862 Å
Ba ×8 at 0.7500 0.7500 0.7500; neighbours 6 O at 2.78 Å, 2 Br at 3.40 Å
Cu ×6 at 0.0000 0.0000 0.5000; neighbours 4 O at 1.97 Å
Br ×2 at 0.0000 0.0000 0.0000; neighbours 8 Ba at 3.40 Å
O ×12 at 0.0000 0.7500 0.5000; neighbours 2 Cu at 1.97 Å, 4 Ba at 2.78 Å
Volume 242.9 Å³ per formula unit, formation energy -27.60 eV per formula unit
Same arrangement of atoms: Sr4Cu3ClO6, Ba4Pd3BrO6, Ba4Cu3SeO6

## Polymorphs of Ba4Br6O (±7 kJ/mol)

A) P6_3mc, 358.9 Å³ per formula unit, energy above the lowest 0.0 kJ/mol; a = 10.269 Å, c = 7.861 Å
   Ba: 1 O at 2.51 Å, 7 to 9 Br at 3.26–3.88 Å
   Br: 4 to 6 Ba at 3.26–3.88 Å
   O: 4 Ba at 2.51 Å

B) P4_2/nmc, 378.7 Å³ per formula unit, energy above the lowest 114.3 kJ/mol; a = 10.013 Å, c = 7.554 Å
   Ba: 1 O at 2.63 Å, 6 Br at 3.23–3.32 Å
   Br: 4 Ba at 3.23–3.32 Å
   O: 4 Ba at 2.63 Å

C) P2_12_12_1, 395.4 Å³ per formula unit, energy above the lowest 149.0 kJ/mol; a = 6.098 Å, b = 12.379 Å, c = 20.954 Å
   Ba: 0 to 1 O at 2.33–2.38 Å, 6 to 8 Br at 3.12–4.18 Å
   Br: 4 to 5 Ba at 3.12–4.18 Å
   O: 3 Ba at 2.33–2.38 Å

## Bond lengths by coordination number

bond: Ba(II)–Br, Ba(II)–Br
neighbours: 8, 9
average length, median (Å): 3.33, 3.36
average length, middle 80% (Å): 3.28–3.39, 3.33–3.52
crystals: 17, 6
example: BaYBr5, Ba2YBr7

## Polymorphs of BiN6Br7F4 (±12 kJ/mol)

a) P1, 445.4 Å³ per formula unit, energy above the lowest 0.0 kJ/mol; a = 10.428 Å, b = 13.168 Å, c = 13.323 Å, α = 99.7 °, β = 98.2 °, γ = 92.2 °
   Bi: 1 to 2 F at 2.07–2.78 Å, 2 to 4 Br at 2.56–3.53 Å, 0 to 3 N at 2.25–2.89 Å
   Br: 0 to 1 N at 1.74–2.04 Å, 0 to 2 Bi at 2.56–3.53 Å, 0 to 1 Br at 2.31 Å, 0 to 2 F at 1.79–2.02 Å
   N: 0 to 1 N at 1.10–1.21 Å, 0 to 1 Br at 1.74–2.04 Å, 0 to 1 F at 1.37–1.48 Å, 0 to 1 Bi at 2.25–2.89 Å
   F: 0 to 1 N at 1.37–1.48 Å, 0 to 2 Bi at 2.07–2.78 Å, 0 to 1 Br at 1.79–2.02 Å
b) P2_1, 430.5 Å³ per formula unit, energy above the lowest 1041.8 kJ/mol; a = 11.981 Å, b = 11.985 Å, c = 11.993 Å, β = 90.0 °
   Bi: 2 F at 2.17 Å, 6 N at 2.64 Å
   Br: 0 to 1 N at 1.73 Å, 0 to 2 F at 1.96 Å
   N: 1 Br at 1.73 Å, 1 Bi at 2.64 Å
   F: 0 to 1 Bi at 2.17 Å, 0 to 1 Br at 1.96 Å

## Lowest-energy products of mixtures of solids, 0 K

BiBr3 + SnBr4: no products of lower energy found

2 InBr3 + 3 Be -> 2 In + 3 BeBr2
Formation energies (eV): InBr3 -3.948; Be 0.000; In 0.000; BeBr2 -3.672.
ΔE = 2×(0.000) + 3×(-3.672) − 2×(-3.948) − 3×(0.000) ≈ -3.12 ± 0.2 eV

CaBr2 + Pb: no products of lower energy found

## Polymorphs of Bi2N3Br9 (±7 meV/atom)

A) P-3m1, 449.9 Å³ per formula unit, energy above the lowest 167 meV/atom; a = 7.500 Å, c = 9.237 Å
   Bi: 6 Br at 2.58–2.83 Å
   Br: 1 to 2 Bi at 2.58–2.83 Å

B) P1, 446.7 Å³ per formula unit, energy above the lowest 0 meV/atom; a = 7.522 Å, b = 7.531 Å, c = 18.206 Å, α = 89.5 °, β = 88.9 °, γ = 60.0 °
   Bi: 5 to 6 Br at 2.54–3.51 Å
   Br: 1 to 2 Bi at 2.54–3.51 Å, 0 to 1 N at 1.79 Å
   N: 0 to 1 Br at 1.79 Å

## Lowest-energy products of mixtures of solids, 0 K

BiBr3 + Lu ⟶ Bi + LuBr3
Formation energies (kcal/mol): BiBr3 -62.3; Lu 0.0; Bi 0.0; LuBr3 -183.6.
ΔE = 1×(0.0) + 1×(-183.6) − 1×(-62.3) − 1×(0.0) ≈ -121 ± 2 kcal/mol

AlF3 + Cd: no products of lower energy found

FeI2 + HfI4: no products of lower energy found

OsS2 + Ho2S3: no products of lower energy found

P2S5 + Ac2S3: no products of lower energy found

RhBr3 + PbBr2: no products of lower energy found

BiBr3 + CdBr2: no products of lower energy found

FeF2 + Mo: no products of lower energy found

ZnF2 + KF → KZnF3
Formation energies (eV): ZnF2 -8.01; KF -5.89; KZnF3 -14.41.
ΔE = 1×(-14.41) − 1×(-8.01) − 1×(-5.89) = -0.51 ± 0.04 eV

LaBr3 + AcBr3: no products of lower energy found

PaCl5 + BaCl2: no products of lower energy found

BaSe + Sr: no products of lower energy found